Relaxed crystal structure (computed, from a machine-learned potential, ±0.05 eV/atom)

### Dy12Al7Si
Space group I4/mcm (No. 140), 80 atoms in the conventional cell
Cell: a = 11.534 Å, c = 15.188 Å
Dy ×8; neighbours 6 Al at 2.96–3.68 Å, 8 Dy at 3.09–4.51 Å
Dy ×32; neighbours 1 Si at 2.96 Å, 5 Al at 3.03–3.28 Å, 9 Dy at 3.42–4.18 Å
Dy ×8; neighbours 5 Al at 3.08–3.44 Å, 10 Dy at 3.58–3.73 Å
Al ×8; neighbours 9 Dy at 2.96–3.44 Å
Al ×4; neighbours 8 Dy at 3.20 Å
Al ×16; neighbours 1 Al at 2.74 Å, 9 Dy at 3.02–3.68 Å
Si ×4; neighbours 8 Dy at 2.96 Å
Volume 505.1 Å³ per formula unit, formation energy −0.439 eV/atom

* * *

Relaxed crystal structures (±3 kJ/mol per atom)

Li7V4P6O24
Space group R3 (No. 146), 123 atoms in the conventional cell
Cell: a = 8.332 Å, c = 22.455 Å
Li ×9 at 0.9924 0.3633 0.2856
Li ×9 at 0.3086 0.3609 0.1159
Li ×3 at 0.0000 0.0000 0.0340
V ×3 at 0.0000 0.0000 0.1498
V ×3 at 0.6667 0.3333 0.1905
V ×3 at 0.3333 0.6667 0.3195
V ×3 at 0.3333 0.6667 0.0126
P ×9 at 0.2997 0.2954 0.2510
P ×9 at 0.9607 0.3391 0.0819
O ×9 at 0.9030 0.7724 0.2949
O ×9 at 0.2451 0.4376 0.2707
O ×9 at 0.5128 0.3868 0.2503
O ×9 at 0.2238 0.2270 0.1892
O ×9 at 0.8724 0.3534 0.1393
O ×9 at 0.0494 0.2163 0.0878
O ×9 at 0.1109 0.5385 0.0661
O ×9 at 0.4331 0.1825 0.0316
Volume 450.1 Å³ per formula unit, formation energy -10349 kJ/mol

---

CTeF2
Space group P2_1 (No. 4), 32 atoms in the conventional cell
Cell: a = 7.012 Å, b = 11.327 Å, c = 7.451 Å, β = 91.57 °
Te ×2 at 0.7424 0.6330 0.7505
Te ×2 at 0.8968 0.5017 0.3737
Te ×2 at 0.5102 0.4641 0.0735
Te ×2 at 0.1462 0.6594 0.0507
C ×2 at 0.2276 0.4880 0.9432
C ×2 at 0.9048 0.6730 0.5100
C ×2 at 0.7352 0.4618 0.6148
C ×2 at 0.4264 0.6347 0.1846
F ×2 at 0.1822 0.8759 0.2829
F ×2 at 0.4427 0.9232 0.4228
F ×2 at 0.0859 0.7069 0.5517
F ×2 at 0.1712 0.2611 0.5889
F ×2 at 0.4502 0.2223 0.8577
F ×2 at 0.5790 0.1346 0.6356
F ×2 at 0.8935 0.9004 0.0086
F ×2 at 0.7719 0.9861 0.2367
Volume 74.0 Å³ per formula unit, formation energy -276 kJ/mol

---

VC2O6
Space group Cc (No. 9), 72 atoms in the conventional cell
Cell: a = 8.943 Å, b = 13.794 Å, c = 8.093 Å, β = 122.20 °
V ×4 at 0.9816 0.3925 0.9644
V ×4 at 0.0193 0.8571 0.0372
C ×4 at 0.8974 0.2989 0.2500
C ×4 at 0.7945 0.2496 0.6438
C ×4 at 0.1600 0.5464 0.2612
C ×4 at 0.6486 0.5025 0.3459
O ×4 at 0.9350 0.2346 0.6409
O ×4 at 0.9263 0.3509 0.1342
O ×4 at 0.1639 0.4812 0.1528
O ×4 at 0.7534 0.3064 0.2402
O ×4 at 0.7941 0.3139 0.7557
O ×4 at 0.2859 0.6070 0.3446
O ×4 at 0.0265 0.5525 0.2805
O ×4 at 0.7976 0.5051 0.3665
O ×4 at 0.1528 0.7041 0.5297
O ×4 at 0.6169 0.5578 0.4563
O ×4 at 0.5231 0.5513 0.7258
O ×4 at 0.0229 0.7551 0.8702
Volume 105.6 Å³ per formula unit, formation energy -1458 kJ/mol

---

Li5SbS
Space group P2_1/c (No. 14), 56 atoms in the conventional cell
Cell: a = 11.380 Å, b = 7.910 Å, c = 15.672 Å, β = 131.96 °
Li ×4 at 0.0552 0.2541 0.5856
Li ×4 at 0.5233 0.7498 0.0141
Li ×4 at 0.2352 0.7498 0.6263
Li ×4 at 0.4796 0.0935 0.8191
Li ×4 at 0.7684 0.0712 0.2122
Li ×4 at 0.7680 0.4296 0.2116
Li ×4 at 0.4805 0.4071 0.8197
Li ×4 at 0.2144 0.0769 0.4928
Li ×4 at 0.2161 0.4245 0.4925
Li ×4 at 0.9620 0.7510 0.2337
Sb ×4 at 0.5067 0.7504 0.8374
Sb ×4 at 0.2361 0.7509 0.4546
S ×4 at 0.2632 0.2499 0.7886
S ×4 at 0.9873 0.2524 0.3940
Volume 131.1 Å³ per formula unit, formation energy -667 kJ/mol

---

Li2ScP2O8
Space group P2_1/c (No. 14), 26 atoms in the conventional cell
Cell: a = 4.946 Å, b = 8.311 Å, c = 8.082 Å, β = 116.98 °
Li ×4 at 0.0780 0.8476 0.1858
Sc ×2 at 0.0000 0.5000 0.0000
P ×4 at 0.6758 0.6410 0.2795
O ×4 at 0.3317 0.6602 0.1888
O ×4 at 0.8325 0.8045 0.3237
O ×4 at 0.7722 0.5441 0.1549
O ×4 at 0.7718 0.5414 0.4626
Volume 148.0 Å³ per formula unit, formation energy -3403 kJ/mol

---

Sr2NiO3F
Space group I4mm (No. 107), 14 atoms in the conventional cell
Cell: a = 3.732 Å, c = 13.072 Å
Sr ×2 at 0.5000 0.5000 0.1352
Sr ×2 at 0.0000 0.0000 0.3605
Ni ×2 at 0.5000 0.5000 0.4789
O ×4 at 0.0000 0.5000 0.0029
O ×2 at 0.5000 0.5000 0.3280
F ×2 at 0.0000 0.0000 0.1737
Volume 91.0 Å³ per formula unit, formation energy -1773 kJ/mol